Relaxed crystal structures (computed, machine-learned potential, ±0.05 eV/atom)

### CoInO3
Space group Pnma (No. 62), 20 atoms in the conventional cell
Cell: a = 5.243 Å, b = 7.305 Å, c = 5.038 Å
In ×4 at 0.4362 0.7500 0.5212; neighbours 8 O at 2.11–2.63 Å
Co ×4 at 0.0000 0.0000 0.5000; neighbours 6 O at 1.91–1.94 Å
O ×4 at 0.9504 0.2500 0.6190; neighbours 2 Co at 1.94 Å, 2 In at 2.11–2.15 Å
O ×8 at 0.6997 0.5633 0.6954; neighbours 2 Co at 1.91 Å, 3 In at 2.13–2.63 Å
Volume 48.2 Å³ per formula unit, formation energy -1.541 eV/atom

---

### Rb6Co2In2Si9O26
Space group Aea2 (No. 41), 180 atoms in the conventional cell
Cell: a = 20.682 Å, b = 12.065 Å, c = 10.732 Å
Rb ×4 at 0.0000 0.0000 0.0081; neighbours 12 O at 2.94–3.64 Å
Rb ×8 at 0.3682 0.6558 0.5599; neighbours 9 O at 2.79–3.41 Å
Rb ×8 at 0.6647 0.9583 0.7520; neighbours 10 O at 2.86–3.55 Å
Rb ×4 at 0.0000 0.0000 0.6743; neighbours 12 O at 2.89–3.57 Å
In ×8 at 0.0898 0.7954 0.4791; neighbours 6 O at 2.11–2.30 Å
Co ×8 at 0.2714 0.3930 0.5516; neighbours 4 O at 1.90–2.02 Å
Si ×8 at 0.6774 0.9283 0.4291; neighbours 4 O at 1.60–1.66 Å
Si ×8 at 0.3600 0.8540 0.2856; neighbours 4 O at 1.60–1.64 Å
Si ×8 at 0.4881 0.2318 0.7440; neighbours 4 O at 1.59–1.66 Å
Si ×8 at 0.2222 0.7715 0.2955; neighbours 4 O at 1.59–1.66 Å
Si ×4 at 0.5000 0.0000 0.8528; neighbours 4 O at 1.60–1.65 Å
O ×8 at 0.2419 0.5355 0.5008; neighbours 1 Si at 1.60 Å, 1 Co at 1.90 Å, 3 Rb at 3.06–3.30 Å
O ×8 at 0.7102 0.1783 0.6604; neighbours 1 Si at 1.59 Å, 1 Co at 1.93 Å, 2 Rb at 2.79–2.98 Å
O ×8 at 0.1376 0.9642 0.8717; neighbours 2 Si at 1.62–1.66 Å, 2 Rb at 3.23–3.57 Å
O ×8 at 0.8715 0.3629 0.5177; neighbours 1 Si at 1.60 Å, 1 In at 2.11 Å, 2 Rb at 2.86–3.13 Å
O ×8 at 0.6999 0.2251 0.3302; neighbours 2 Si at 1.64–1.66 Å, 2 Rb at 3.03–3.18 Å
O ×8 at 0.8159 0.1615 0.4026; neighbours 1 Si at 1.61 Å, 1 Co at 1.96 Å, 1 In at 2.18 Å, 1 Rb at 2.96 Å
O ×8 at 0.5520 0.7721 0.3132; neighbours 1 Si at 1.59 Å, 1 In at 2.11 Å, 3 Rb at 3.30–3.62 Å
O ×8 at 0.2998 0.1416 0.3032; neighbours 2 Si at 1.63–1.66 Å, 2 Rb at 2.98–3.09 Å
O ×8 at 0.4251 0.7853 0.3186; neighbours 2 Si at 1.62–1.66 Å, 4 Rb at 3.25–3.64 Å
O ×8 at 0.0115 0.7705 0.6013; neighbours 1 Si at 1.60 Å, 1 In at 2.11 Å, 3 Rb at 2.89–3.42 Å
O ×8 at 0.9769 0.9025 0.2549; neighbours 2 Si at 1.64 Å, 2 Rb at 2.94–3.00 Å
O ×8 at 0.3574 0.8831 0.1400; neighbours 1 Si at 1.60 Å, 1 Co at 2.02 Å, 1 In at 2.30 Å, 2 Rb at 3.29–3.41 Å
O ×8 at 0.0606 0.9612 0.4345; neighbours 1 Si at 1.60 Å, 1 In at 2.14 Å, 3 Rb at 2.90–3.08 Å
Volume 669.5 Å³ per formula unit, formation energy -2.725 eV/atom

---

### CoIn2S2O2
Space group P1 (No. 1), 7 atoms in the conventional cell
Cell: a = 3.732 Å, b = 4.003 Å, c = 8.930 Å, α = 88.18 °, β = 78.15 °, γ = 89.99 °
In ×1 at 0.7122 0.8765 0.5688; neighbours 4 S at 2.40–2.56 Å
In ×1 at 0.4189 0.3720 0.1669; neighbours 4 O at 2.07–2.16 Å, 2 S at 2.72–2.74 Å
Co ×1 at 0.0038 0.8979 0.9940; neighbours 4 O at 1.98–2.12 Å, 1 S at 2.42 Å
S ×1 at 0.8016 0.3739 0.3948; neighbours 4 In at 2.47–2.74 Å
S ×1 at 0.1328 0.7279 0.7307; neighbours 2 In at 2.40 Å, 1 Co at 2.42 Å
O ×1 at 0.9798 0.3769 0.0435; neighbours 2 Co at 1.98–2.12 Å, 2 In at 2.15 Å
O ×1 at 0.4509 0.8748 0.1014; neighbours 2 In at 2.07 Å, 2 Co at 2.09 Å
Volume 130.5 Å³ per formula unit, formation energy -1.053 eV/atom

---

### Pr2CoIn8
Space group P4/mmm (No. 123), 11 atoms in the conventional cell
Cell: a = 4.589 Å, c = 12.119 Å
Pr ×2 at 0.5000 0.5000 0.6936; neighbours 12 In at 3.24–3.28 Å, 1 Co at 3.71 Å, 5 Pr at 4.59–4.69 Å
In ×4 at 0.0000 0.5000 0.8821; neighbours 2 Co at 2.70 Å, 7 In at 2.86–3.24 Å, 2 Pr at 3.24 Å
In ×2 at 0.0000 0.5000 0.5000; neighbours 8 In at 3.24–3.28 Å, 4 Pr at 3.28 Å
In ×2 at 0.0000 0.0000 0.6938; neighbours 8 In at 3.24–3.28 Å, 4 Pr at 3.24 Å
Co ×1 at 0.5000 0.5000 0.0000; neighbours 8 In at 2.70 Å, 2 Pr at 3.71 Å
Volume 255.2 Å³ per formula unit, formation energy -0.476 eV/atom
Same arrangement of atoms: Y2CoGa8, Tb2CoIn8, Er2CoGa8, Nd2CoIn8

---

### PrCoIn5
Space group P4/mmm (No. 123), 7 atoms in the conventional cell
Cell: a = 4.558 Å, c = 7.484 Å
Pr ×1 at 0.0000 0.0000 0.0000; neighbours 12 In at 3.22–3.25 Å, 2 Co at 3.74 Å, 4 Pr at 4.56 Å
In ×1 at 0.5000 0.5000 0.0000; neighbours 4 Pr at 3.22 Å, 8 In at 3.25 Å
In ×4 at 0.5000 0.0000 0.6912; neighbours 2 Co at 2.69 Å, 7 In at 2.86–3.25 Å, 2 Pr at 3.25 Å
Co ×1 at 0.0000 0.0000 0.5000; neighbours 8 In at 2.69 Å, 2 Pr at 3.74 Å
Volume 155.5 Å³ per formula unit, formation energy -0.407 eV/atom
Same arrangement of atoms: LaIrIn5, YbRhIn5, LuCoGa5, UNiGa5

---

### Sc5Co2In4
Space group Pbam (No. 55), 22 atoms in the conventional cell
Cell: a = 7.531 Å, b = 17.251 Å, c = 3.285 Å
Sc ×2 at 0.0000 0.5000 0.0000; neighbours 8 In at 3.03–3.14 Å, 4 Sc at 3.19–3.29 Å
Sc ×4 at 0.3735 0.4131 0.0000; neighbours 2 Co at 2.56 Å, 6 In at 2.97–3.19 Å, 6 Sc at 3.19–3.63 Å
Sc ×4 at 0.7444 0.2790 0.0000; neighbours 4 Co at 2.72–2.75 Å, 6 In at 3.04–3.17 Å, 6 Sc at 3.29–3.90 Å
In ×4 at 0.6997 0.4315 0.5000; neighbours 1 Co at 2.81 Å, 8 Sc at 2.97–3.19 Å, 3 In at 3.12–3.29 Å
In ×4 at 0.0673 0.3478 0.5000; neighbours 2 Co at 2.76–3.07 Å, 8 Sc at 3.04–3.17 Å, 3 In at 3.12–3.29 Å
Co ×4 at 0.4631 0.3058 0.5000; neighbours 6 Sc at 2.56–2.75 Å, 3 In at 2.76–3.07 Å, 2 Co at 3.29 Å
Volume 213.4 Å³ per formula unit, formation energy -0.515 eV/atom

---

### CoIn2Se4
Space group Fd-3m (No. 227), 56 atoms in the conventional cell, origin choice 2
Cell: a = 11.046 Å
In ×16 at 0.0000 0.2500 0.2500; neighbours 6 Se at 2.72 Å
Co ×8 at 0.6250 0.1250 0.1250; neighbours 4 Se at 2.47 Å
Se ×32 at 0.7539 0.9961 0.9961; neighbours 1 Co at 2.47 Å, 3 In at 2.72 Å
Volume 168.5 Å³ per formula unit, formation energy -0.515 eV/atom
Same arrangement of atoms: CaIn2O4, MgHo2S4, Sc2MnS4, MgGa2S4

---

### Sm6Co2In
Space group Immm (No. 71), 36 atoms in the conventional cell
Cell: a = 9.357 Å, b = 9.735 Å, c = 10.194 Å
Sm ×8 at 0.6908 0.0000 0.1774; neighbours 3 Co at 2.78–2.96 Å, 1 In at 3.41 Å, 10 Sm at 3.43–3.76 Å
Sm ×8 at 0.2129 0.3132 0.0000; neighbours 3 Co at 2.94–3.09 Å, 2 In at 3.24–3.64 Å, 10 Sm at 3.51–3.98 Å
Sm ×8 at 0.5000 0.7054 0.7637; neighbours 2 Co at 2.76–3.25 Å, 2 In at 3.13–3.35 Å, 12 Sm at 3.43–4.82 Å
In ×2 at 0.5000 0.5000 0.5000; neighbours 12 Sm at 3.35–3.64 Å
In ×2 at 0.0000 0.0000 0.5000; neighbours 8 Sm at 3.13–3.24 Å, 2 Co at 3.35 Å
Co ×4 at 0.0000 0.3443 0.5000; neighbours 8 Sm at 2.76–3.09 Å, 1 Co at 3.03 Å, 1 In at 3.35 Å
Co ×4 at 0.5000 0.0000 0.3861; neighbours 1 Co at 2.32 Å, 8 Sm at 2.78–3.25 Å
Volume 232.1 Å³ per formula unit, formation energy -0.248 eV/atom